## Relaxed crystal structure (calculated, from a machine-learned potential, ±3 kJ/mol per atom)

### K5Na3Ta6Nb2O24
Space group P1 (No. 1), 40 atoms in the conventional cell
Cell: a = 7.928 Å, b = 7.940 Å, c = 7.952 Å, α = 89.87 °, β = 89.92 °, γ = 89.92 °
K ×1 at 0.2519 0.0015 0.7514; neighbours 12 O at 2.75–2.89 Å
K ×1 at 0.2523 0.0016 0.2526; neighbours 12 O at 2.75–2.91 Å
K ×1 at 0.2522 0.5020 0.7517; neighbours 12 O at 2.75–2.90 Å
K ×1 at 0.2522 0.5017 0.2525; neighbours 12 O at 2.75–2.90 Å
K ×1 at 0.7508 0.5020 0.2522; neighbours 12 O at 2.74–2.90 Å
Na ×1 at 0.7601 0.0119 0.7652; neighbours 12 O at 2.59–3.01 Å
Na ×1 at 0.7588 0.0118 0.2653; neighbours 12 O at 2.57–3.05 Å
Na ×1 at 0.7599 0.5136 0.7650; neighbours 11 O at 2.57–2.98 Å
Ta ×1 at 0.0019 0.7559 0.0051; neighbours 6 O at 1.92–2.06 Å
Ta ×1 at 0.5053 0.7547 0.0072; neighbours 6 O at 1.89–2.08 Å
Ta ×1 at 0.0052 0.7544 0.5059; neighbours 6 O at 1.91–2.07 Å
Ta ×1 at 0.0024 0.2546 0.0049; neighbours 6 O at 1.92–2.05 Å
Ta ×1 at 0.5054 0.2532 0.0076; neighbours 6 O at 1.89–2.08 Å
Ta ×1 at 0.0050 0.2537 0.5061; neighbours 6 O at 1.91–2.07 Å
Nb ×1 at 0.5096 0.7618 0.5089; neighbours 6 O at 1.86–2.12 Å
Nb ×1 at 0.5093 0.2604 0.5096; neighbours 6 O at 1.87–2.11 Å
O ×1 at 0.9922 0.9977 0.9943; neighbours 2 Ta at 1.92–2.04 Å, 2 Na at 2.59–2.84 Å, 2 K at 2.82–2.91 Å
O ×1 at 0.5014 0.9970 0.9926; neighbours 2 Ta at 1.93–2.04 Å, 2 Na at 2.74–2.98 Å, 2 K at 2.76–2.86 Å
O ×1 at 0.9921 0.9970 0.4965; neighbours 2 Ta at 1.93–2.04 Å, 2 Na at 2.61–2.82 Å, 2 K at 2.83–2.89 Å
O ×1 at 0.4983 0.9959 0.4954; neighbours 2 Nb at 1.86–2.11 Å, 2 K at 2.75–2.82 Å, 2 Na at 2.76–2.99 Å
O ×1 at 0.9945 0.4973 0.9945; neighbours 2 Ta at 1.93–2.06 Å, 1 Na at 2.61 Å, 3 K at 2.81–2.90 Å
O ×1 at 0.5000 0.4966 0.9939; neighbours 2 Ta at 1.94–2.05 Å, 1 Na at 2.75 Å, 3 K at 2.75–2.86 Å
O ×1 at 0.9924 0.4967 0.4983; neighbours 2 Ta at 1.93–2.05 Å, 3 K at 2.74–2.88 Å, 1 Na at 2.81 Å
O ×1 at 0.4993 0.4952 0.4965; neighbours 2 Nb at 1.87–2.12 Å, 3 K at 2.76–2.82 Å, 1 Na at 2.98 Å
O ×1 at 0.9925 0.7468 0.7468; neighbours 2 Ta at 1.92–2.06 Å, 2 Na at 2.62–2.80 Å, 2 K at 2.83–2.89 Å
O ×1 at 0.4995 0.7453 0.7456; neighbours 1 Nb at 1.89 Å, 1 Ta at 2.08 Å, 2 K at 2.75–2.83 Å, 2 Na at 2.77–2.96 Å
O ×1 at 0.9937 0.7494 0.2464; neighbours 2 Ta at 1.92–2.07 Å, 3 K at 2.75–2.87 Å, 1 Na at 2.80 Å
O ×1 at 0.4994 0.7475 0.2453; neighbours 1 Ta at 1.89 Å, 1 Nb at 2.10 Å, 3 K at 2.77–2.81 Å, 1 Na at 2.94 Å
O ×1 at 0.9918 0.2455 0.7470; neighbours 2 Ta at 1.92–2.05 Å, 2 Na at 2.62–2.81 Å, 2 K at 2.83–2.90 Å
O ×1 at 0.5005 0.2447 0.7459; neighbours 1 Nb at 1.88 Å, 1 Ta at 2.08 Å, 2 K at 2.76–2.84 Å, 2 Na at 2.77–2.97 Å
O ×1 at 0.9933 0.2445 0.2464; neighbours 2 Ta at 1.92–2.07 Å, 1 Na at 2.63 Å, 3 K at 2.80–2.90 Å
O ×1 at 0.5003 0.2440 0.2456; neighbours 1 Ta at 1.89 Å, 1 Nb at 2.11 Å, 3 K at 2.75–2.86 Å, 1 Na at 2.76 Å
O ×1 at 0.2470 0.7481 0.9955; neighbours 2 Ta at 1.95–2.05 Å, 4 K at 2.76–2.87 Å
O ×1 at 0.7480 0.7448 0.9907; neighbours 2 Ta at 1.93–2.02 Å, 3 Na at 2.57–3.05 Å, 1 K at 2.83 Å
O ×1 at 0.2459 0.7463 0.4967; neighbours 1 Ta at 1.91 Å, 1 Nb at 2.10 Å, 4 K at 2.75–2.87 Å
O ×1 at 0.7471 0.7469 0.4957; neighbours 1 Nb at 1.89 Å, 1 Ta at 2.05 Å, 1 K at 2.75 Å, 3 Na at 2.79–3.01 Å
O ×1 at 0.2472 0.2462 0.9956; neighbours 2 Ta at 1.94–2.05 Å, 4 K at 2.75–2.88 Å
O ×1 at 0.7481 0.2452 0.9927; neighbours 2 Ta at 1.93–2.02 Å, 3 Na at 2.59–2.85 Å, 1 K at 2.90 Å
O ×1 at 0.2460 0.2462 0.4971; neighbours 1 Ta at 1.91 Å, 1 Nb at 2.09 Å, 4 K at 2.75–2.87 Å
O ×1 at 0.7470 0.2405 0.4940; neighbours 1 Nb at 1.90 Å, 1 Ta at 2.05 Å, 2 Na at 2.57–2.82 Å, 1 K at 2.83 Å
Volume 500.5 Å³ per formula unit, formation energy -11067 kJ/mol

---

## Relaxed crystal structures

K5Na3Ta4Nb4O24
Space group Cm (No. 8), 80 atoms in the conventional cell
Cell: a = 11.267 Å, b = 11.234 Å, c = 7.936 Å, β = 90.18 °
K ×2 at 0.7520 0.0000 0.7473; neighbours 12 O at 2.74–2.91 Å
K ×4 at 0.5025 0.7502 0.7473; neighbours 12 O at 2.74–2.93 Å
K ×2 at 0.2525 0.0000 0.7477; neighbours 12 O at 2.74–2.91 Å
K ×2 at 0.2526 0.0000 0.2486; neighbours 12 O at 2.73–2.92 Å
Na ×2 at 0.7657 0.0000 0.2386; neighbours 12 O at 2.56–3.05 Å
Na ×4 at 0.5156 0.7506 0.2389; neighbours 11 O at 2.55–3.01 Å
Ta ×2 at 0.0044 0.0000 0.9979; neighbours 6 O at 1.93–2.05 Å
Ta ×2 at 0.0072 0.0000 0.4948; neighbours 6 O at 1.90–2.08 Å
Ta ×4 at 0.2567 0.2492 0.9951; neighbours 6 O at 1.90–2.09 Å
Nb ×4 at 0.2593 0.2498 0.4910; neighbours 6 O at 1.87–2.11 Å
Nb ×2 at 0.5086 0.0000 0.9923; neighbours 6 O at 1.88–2.10 Å
Nb ×2 at 0.5110 0.0000 0.4878; neighbours 6 O at 1.87–2.13 Å
O ×4 at 0.8703 0.1235 0.0088; neighbours 2 Ta at 1.92–2.05 Å, 2 Na at 2.58–2.83 Å, 2 K at 2.83–2.93 Å
O ×4 at 0.8694 0.1235 0.4996; neighbours 1 Nb at 1.89 Å, 1 Ta at 2.08 Å, 2 K at 2.75–2.85 Å, 2 Na at 2.75–3.01 Å
O ×4 at 0.6210 0.8751 0.0084; neighbours 1 Nb at 1.89 Å, 1 Ta at 2.09 Å, 2 Na at 2.59–2.82 Å, 2 K at 2.83–2.91 Å
O ×4 at 0.6197 0.8748 0.5022; neighbours 2 Nb at 1.87–2.11 Å, 2 K at 2.74–2.82 Å, 2 Na at 2.77–3.01 Å
O ×4 at 0.6200 0.3736 0.0069; neighbours 2 Ta at 1.93–2.07 Å, 1 Na at 2.60 Å, 3 K at 2.81–2.91 Å
O ×4 at 0.6194 0.3740 0.5002; neighbours 1 Ta at 1.90 Å, 1 Nb at 2.10 Å, 3 K at 2.75–2.87 Å, 1 Na at 2.76 Å
O ×4 at 0.3720 0.1264 0.0077; neighbours 1 Ta at 1.90 Å, 1 Nb at 2.10 Å, 3 K at 2.74–2.89 Å, 1 Na at 2.81 Å
O ×4 at 0.3702 0.1261 0.5014; neighbours 2 Nb at 1.87–2.13 Å, 3 K at 2.76–2.82 Å, 1 Na at 2.99 Å
O ×2 at 0.9954 0.0000 0.7534; neighbours 2 Ta at 1.94–2.06 Å, 4 K at 2.74–2.90 Å
O ×2 at 0.9931 0.0000 0.2524; neighbours 2 Ta at 1.93–2.02 Å, 3 Na at 2.56–2.83 Å, 1 K at 2.92 Å
O ×4 at 0.7462 0.7509 0.7544; neighbours 1 Ta at 1.91 Å, 1 Nb at 2.10 Å, 4 K at 2.75–2.89 Å
O ×4 at 0.7415 0.7523 0.2532; neighbours 1 Nb at 1.90 Å, 1 Ta at 2.06 Å, 2 Na at 2.55–2.80 Å, 1 K at 2.84 Å
O ×2 at 0.4958 0.0000 0.7557; neighbours 2 Nb at 1.88–2.13 Å, 4 K at 2.74–2.89 Å
O ×2 at 0.4953 0.0000 0.2536; neighbours 2 Nb at 1.87–2.08 Å, 1 K at 2.73 Å, 3 Na at 2.81–3.05 Å
Volume 502.2 Å³ per formula unit, formation energy -10897 kJ/mol

K5Na3Ta2Nb6O20
Space group P1 (No. 1), 144 atoms in the conventional cell
Cell: a = 11.275 Å, b = 11.284 Å, c = 17.489 Å, α = 71.22 °, β = 71.31 °, γ = 89.90 °
K: neighbours 9 to 10 O at 2.47–3.23 Å
Na: neighbours 7 to 9 O at 2.25–3.04 Å
Ta: neighbours 6 O at 1.89–2.31 Å
Nb: neighbours 3 to 6 O at 1.84–2.41 Å, 0 to 1 Nb at 2.50–2.88 Å
O: neighbours 0 to 3 Nb at 1.84–2.41 Å, 0 to 4 Na at 2.25–3.04 Å, 0 to 4 K at 2.47–3.23 Å, 0 to 2 Ta at 1.89–2.31 Å
Volume 495.7 Å³ per formula unit, formation energy -8479 kJ/mol

K5Na3Ta5Nb3O24
Space group P1 (No. 1), 40 atoms in the conventional cell
Cell: a = 7.931 Å, b = 7.946 Å, c = 7.956 Å, α = 89.86 °, β = 89.88 °, γ = 89.89 °
K ×1 at 0.2525 0.7520 0.7517; neighbours 12 O at 2.74–2.90 Å
K ×1 at 0.2525 0.7518 0.2527; neighbours 12 O at 2.74–2.92 Å
K ×1 at 0.2524 0.2522 0.7519; neighbours 12 O at 2.75–2.92 Å
K ×1 at 0.2520 0.2521 0.2527; neighbours 12 O at 2.74–2.90 Å
K ×1 at 0.7512 0.2524 0.2525; neighbours 12 O at 2.74–2.91 Å
Na ×1 at 0.7597 0.7637 0.7668; neighbours 12 O at 2.58–3.04 Å
Na ×1 at 0.7596 0.7627 0.2658; neighbours 11 O at 2.56–2.99 Å
Na ×1 at 0.7604 0.2644 0.7654; neighbours 11 O at 2.56–2.99 Å
Ta ×1 at 0.0024 0.0044 0.0046; neighbours 6 O at 1.92–2.06 Å
Ta ×1 at 0.5054 0.0036 0.0078; neighbours 6 O at 1.89–2.09 Å
Ta ×1 at 0.0045 0.0070 0.5060; neighbours 6 O at 1.90–2.08 Å
Ta ×1 at 0.0016 0.5058 0.0079; neighbours 6 O at 1.89–2.09 Å
Ta ×1 at 0.5050 0.5050 0.0067; neighbours 6 O at 1.90–2.08 Å
Nb ×1 at 0.5089 0.0100 0.5096; neighbours 6 O at 1.87–2.11 Å
Nb ×1 at 0.0083 0.5082 0.5092; neighbours 6 O at 1.88–2.10 Å
Nb ×1 at 0.5126 0.5114 0.5085; neighbours 6 O at 1.86–2.13 Å
O ×1 at 0.9918 0.7473 0.9936; neighbours 2 Ta at 1.92–2.05 Å, 2 Na at 2.58–2.84 Å, 2 K at 2.82–2.92 Å
O ×1 at 0.5015 0.7468 0.9926; neighbours 2 Ta at 1.92–2.04 Å, 2 Na at 2.72–2.99 Å, 2 K at 2.75–2.86 Å
O ×1 at 0.9919 0.7460 0.4960; neighbours 1 Nb at 1.90 Å, 1 Ta at 2.08 Å, 2 Na at 2.60–2.83 Å, 2 K at 2.83–2.90 Å
O ×1 at 0.4978 0.7454 0.4951; neighbours 2 Nb at 1.87–2.11 Å, 2 K at 2.74–2.82 Å, 2 Na at 2.76–3.00 Å
O ×1 at 0.9945 0.2469 0.9937; neighbours 2 Ta at 1.93–2.06 Å, 1 Na at 2.60 Å, 3 K at 2.81–2.90 Å
O ×1 at 0.4998 0.2463 0.9938; neighbours 2 Ta at 1.93–2.06 Å, 3 K at 2.75–2.87 Å, 1 Na at 2.75 Å
O ×1 at 0.9922 0.2459 0.4982; neighbours 1 Ta at 1.90 Å, 1 Nb at 2.09 Å, 3 K at 2.74–2.89 Å, 1 Na at 2.81 Å
O ×1 at 0.4988 0.2447 0.4964; neighbours 2 Nb at 1.87–2.12 Å, 3 K at 2.76–2.82 Å, 1 Na at 2.99 Å
O ×1 at 0.9912 0.9944 0.7468; neighbours 2 Ta at 1.92–2.06 Å, 2 Na at 2.60–2.82 Å, 2 K at 2.83–2.92 Å
O ×1 at 0.5009 0.9944 0.7458; neighbours 1 Nb at 1.88 Å, 1 Ta at 2.09 Å, 2 Na at 2.75–2.98 Å, 2 K at 2.76–2.84 Å
O ×1 at 0.9935 0.9937 0.2462; neighbours 2 Ta at 1.92–2.07 Å, 1 Na at 2.62 Å, 3 K at 2.81–2.90 Å
O ×1 at 0.4998 0.9940 0.2454; neighbours 1 Ta at 1.89 Å, 1 Nb at 2.11 Å, 3 K at 2.75–2.86 Å, 1 Na at 2.76 Å
O ×1 at 0.9926 0.4962 0.7459; neighbours 1 Nb at 1.89 Å, 1 Ta at 2.09 Å, 2 Na at 2.61–2.82 Å, 2 K at 2.83–2.90 Å
O ×1 at 0.4987 0.4950 0.7452; neighbours 1 Nb at 1.89 Å, 1 Ta at 2.08 Å, 2 K at 2.75–2.82 Å, 2 Na at 2.77–2.98 Å
O ×1 at 0.9931 0.4990 0.2456; neighbours 1 Ta at 1.89 Å, 1 Nb at 2.10 Å, 3 K at 2.75–2.88 Å, 1 Na at 2.80 Å
O ×1 at 0.4991 0.4971 0.2449; neighbours 1 Ta at 1.90 Å, 1 Nb at 2.10 Å, 3 K at 2.77–2.81 Å, 1 Na at 2.96 Å
O ×1 at 0.2471 0.9959 0.9952; neighbours 2 Ta at 1.94–2.05 Å, 4 K at 2.74–2.89 Å
O ×1 at 0.7480 0.9950 0.9931; neighbours 2 Ta at 1.93–2.02 Å, 3 Na at 2.58–2.85 Å, 1 K at 2.91 Å
O ×1 at 0.2457 0.9955 0.4973; neighbours 1 Ta at 1.92 Å, 1 Nb at 2.09 Å, 4 K at 2.75–2.88 Å
O ×1 at 0.7469 0.9894 0.4934; neighbours 1 Nb at 1.90 Å, 1 Ta at 2.05 Å, 2 Na at 2.56–2.82 Å, 1 K at 2.83 Å
O ×1 at 0.2468 0.4980 0.9951; neighbours 2 Ta at 1.95–2.05 Å, 4 K at 2.75–2.88 Å
O ×1 at 0.7478 0.4943 0.9894; neighbours 2 Ta at 1.93–2.02 Å, 2 Na at 2.56–2.78 Å, 1 K at 2.84 Å
O ×1 at 0.2448 0.4959 0.4962; neighbours 2 Nb at 1.88–2.13 Å, 4 K at 2.74–2.88 Å
O ×1 at 0.7468 0.4960 0.4955; neighbours 2 Nb at 1.86–2.08 Å, 1 K at 2.74 Å, 3 Na at 2.80–3.04 Å
Volume 501.3 Å³ per formula unit, formation energy -10982 kJ/mol

K5Na3Ta6Nb2O20
Space group P1 (No. 1), 144 atoms in the conventional cell
Cell: a = 11.233 Å, b = 11.297 Å, c = 17.469 Å, α = 108.77 °, β = 108.46 °, γ = 90.17 °
K: neighbours 9 to 10 O at 2.47–3.14 Å
Na: neighbours 7 to 10 O at 2.24–3.05 Å
Ta: neighbours 4 to 6 O at 1.80–2.31 Å
Nb: neighbours 4 to 5 O at 1.87–2.22 Å, 0 to 1 Nb at 2.48–2.67 Å
O: neighbours 0 to 2 Ta at 1.80–2.31 Å, 0 to 4 Na at 2.24–3.05 Å, 0 to 4 K at 2.47–3.14 Å, 0 to 3 Nb at 1.87–2.22 Å
Volume 494.3 Å³ per formula unit, formation energy -8638 kJ/mol